Crystal structures (calculated, ±1.2 kcal/mol per atom)

### Cs2Hg3I8O
Space group Cm (No. 8), 28 atoms in the conventional cell
Cell: a = 7.340 Å, b = 21.328 Å, c = 7.821 Å, β = 111.60 °
Cs ×4 at 0.7330 0.1235 0.3985; neighbours 1 O at 2.85 Å, 8 I at 3.86–4.54 Å
Hg ×4 at 0.1157 0.1968 0.0570; neighbours 4 I at 2.69–2.85 Å
Hg ×2 at 0.0162 0.0000 0.9970; neighbours 4 I at 2.67–2.89 Å
I ×2 at 0.6331 0.0000 0.7379; neighbours 1 O at 1.90 Å, 1 Hg at 2.80 Å
I ×2 at 0.6004 0.5000 0.3594; neighbours 1 Hg at 2.67 Å, 2 Cs at 3.86 Å
I ×4 at 0.6980 0.1914 0.9043; neighbours 2 Hg at 2.83–2.85 Å, 2 Cs at 4.05–4.31 Å
I ×4 at 0.2521 0.1939 0.4268; neighbours 1 Hg at 2.69 Å, 3 Cs at 3.90–4.03 Å
I ×4 at 0.2075 0.0973 0.8680; neighbours 2 Hg at 2.81–2.89 Å, 2 Cs at 4.06–4.54 Å
O ×2 at 0.1920 0.5000 0.5202; neighbours 1 I at 1.90 Å, 2 Cs at 2.85 Å
Volume 569.2 Å³ per formula unit, formation energy -234 kcal/mol

### Ag4SeI2O4
Space group Pna2_1 (No. 33), 44 atoms in the conventional cell
Cell: a = 9.330 Å, b = 13.009 Å, c = 7.061 Å
Ag ×4 at 0.1213 0.4234 0.7844; neighbours 3 O at 2.33–2.42 Å, 3 I at 2.83–3.47 Å
Ag ×4 at 0.0199 0.0133 0.0368; neighbours 2 O at 2.41–2.43 Å, 4 I at 2.96–3.26 Å
Ag ×4 at 0.7638 0.8085 0.4334; neighbours 2 O at 2.47–2.76 Å, 3 I at 2.83–2.85 Å
Ag ×4 at 0.0464 0.7561 0.8670; neighbours 2 O at 2.40 Å, 3 I at 2.85–3.12 Å
Se ×4 at 0.3169 0.9278 0.7797; neighbours 4 O at 1.64–1.67 Å
I ×4 at 0.5451 0.6853 0.2751; neighbours 7 Ag at 2.83–3.47 Å
I ×4 at 0.2713 0.6118 0.8071; neighbours 6 Ag at 2.83–3.26 Å
O ×4 at 0.8616 0.0773 0.2793; neighbours 1 Se at 1.67 Å, 3 Ag at 2.41–2.43 Å
O ×4 at 0.1264 0.3685 0.4709; neighbours 1 Se at 1.64 Å, 2 Ag at 2.33–2.40 Å
O ×4 at 0.3647 0.0488 0.7765; neighbours 1 Se at 1.64 Å, 2 Ag at 2.42–2.47 Å
O ×4 at 0.3812 0.8638 0.5989; neighbours 1 Se at 1.64 Å, 2 Ag at 2.35–2.76 Å
Volume 214.3 Å³ per formula unit, formation energy -132 kcal/mol

### MgFe8O8F8
Space group Pm (No. 6), 25 atoms in the conventional cell
Cell: a = 9.499 Å, b = 3.038 Å, c = 9.621 Å, β = 92.15 °
Mg ×1 at 0.2606 0.5000 0.9960; neighbours 3 F at 1.94–2.10 Å, 3 O at 1.95–2.02 Å
Fe ×1 at 0.9899 0.5000 0.0084; neighbours 3 F at 1.99–2.09 Å, 3 O at 2.09–2.33 Å
Fe ×1 at 0.9862 0.5000 0.5070; neighbours 6 O at 1.96–2.02 Å
Fe ×1 at 0.2038 0.0000 0.2813; neighbours 3 O at 1.76–1.95 Å, 2 F at 2.10 Å
Fe ×1 at 0.2224 0.0000 0.7267; neighbours 3 O at 1.82–1.97 Å, 3 F at 2.11–2.35 Å
Fe ×1 at 0.5167 0.5000 0.4976; neighbours 3 O at 1.90 Å, 3 F at 2.13 Å
Fe ×1 at 0.5462 0.5000 0.9818; neighbours 6 F at 1.92–2.21 Å
Fe ×1 at 0.7494 0.0000 0.2866; neighbours 3 O at 1.86–1.93 Å, 3 F at 2.16 Å
Fe ×1 at 0.7535 0.0000 0.7150; neighbours 3 O at 1.81–1.91 Å, 3 F at 2.06–2.17 Å
O ×1 at 0.0837 0.0000 0.4163; neighbours 3 Fe at 1.76–2.00 Å
O ×1 at 0.1447 0.0000 0.9131; neighbours 3 Fe at 1.97–2.33 Å, 2 Mg at 2.02 Å
O ×1 at 0.1507 0.5000 0.1626; neighbours 1 Mg at 1.95 Å, 3 Fe at 1.95–2.09 Å
O ×1 at 0.1475 0.5000 0.6497; neighbours 3 Fe at 1.82–2.02 Å
O ×1 at 0.5870 0.0000 0.4021; neighbours 3 Fe at 1.91–1.93 Å
O ×1 at 0.6461 0.5000 0.6528; neighbours 3 Fe at 1.90–1.91 Å
O ×1 at 0.8408 0.5000 0.3543; neighbours 3 Fe at 1.86–1.98 Å
O ×1 at 0.8997 0.0000 0.6000; neighbours 3 Fe at 1.81–1.96 Å
F ×1 at 0.3392 0.5000 0.3554; neighbours 3 Fe at 2.10–2.13 Å
F ×1 at 0.3790 0.5000 0.8360; neighbours 1 Mg at 1.94 Å, 3 Fe at 2.08–2.35 Å
F ×1 at 0.4001 0.0000 0.0611; neighbours 2 Mg at 2.10 Å, 2 Fe at 2.21 Å
F ×1 at 0.3949 0.0000 0.5946; neighbours 3 Fe at 2.11–2.14 Å
F ×1 at 0.6404 0.0000 0.8937; neighbours 3 Fe at 1.97–2.06 Å
F ×1 at 0.6449 0.5000 0.1603; neighbours 3 Fe at 1.92–2.16 Å
F ×1 at 0.8584 0.5000 0.8429; neighbours 3 Fe at 1.99–2.17 Å
F ×1 at 0.8783 0.0000 0.1049; neighbours 3 Fe at 2.09–2.17 Å
Volume 277.4 Å³ per formula unit, formation energy -1220 kcal/mol

### HoNi5
Space group P6/mmm (No. 191), 6 atoms in the conventional cell
Cell: a = 4.844 Å, c = 3.937 Å
Ho ×1 at 0.0000 0.0000 0.0000; neighbours 18 Ni at 2.80–3.12 Å, 2 Ho at 3.94 Å
Ni ×3 at 0.0000 0.5000 0.5000; neighbours 8 Ni at 2.41 Å, 4 Ho at 3.12 Å
Ni ×2 at 0.3333 0.6667 0.0000; neighbours 9 Ni at 2.41–2.80 Å, 3 Ho at 2.80 Å
Volume 80.0 Å³ per formula unit, formation energy -43 kcal/mol
Same arrangement of atoms: PuNi5, SrCu5, YRh5, NpNi5

---

Crystal structures (±0.05 eV per atom)

### SrNiO3
Space group Pnma (No. 62), 20 atoms in the conventional cell
Cell: a = 5.324 Å, b = 7.577 Å, c = 5.408 Å
Sr ×4 at 0.5164 0.2500 0.4988; neighbours 12 O at 2.46–2.98 Å
Ni ×4 at 0.0000 0.0000 0.5000; neighbours 6 O at 1.91 Å
O ×4 at 0.9937 0.7500 0.4527; neighbours 2 Ni at 1.91 Å, 4 Sr at 2.46–2.95 Å
O ×8 at 0.2730 0.4753 0.2721; neighbours 2 Ni at 1.91 Å, 4 Sr at 2.47–2.98 Å
Volume 54.5 Å³ per formula unit, formation energy -8.61 eV per formula unit

### Li3Mg
Space group Immm (No. 71), 8 atoms in the conventional cell
Cell: a = 3.344 Å, b = 4.926 Å, c = 9.797 Å
Li ×2 at 0.0000 0.5000 0.5000; neighbours 4 Li at 2.89 Å, 4 Mg at 2.98 Å
Li ×4 at 0.5000 0.5000 0.7409; neighbours 6 Li at 2.89–2.98 Å, 2 Mg at 3.04 Å
Mg ×2 at 0.5000 0.0000 0.5000; neighbours 8 Li at 2.98–3.04 Å, 2 Mg at 3.34 Å
Volume 80.7 Å³ per formula unit, formation energy -0.10 eV per formula unit